## Relaxed crystal structures (computed, machine-learned potential, ±0.03 eV/atom)

### LiMnPO4
Space group Pc (No. 7), 28 atoms in the conventional cell
Cell: a = 7.776 Å, b = 5.486 Å, c = 8.159 Å, β = 106.54 °
Li ×2; neighbours 4 O at 1.85–2.00 Å
Li ×2; neighbours 4 O at 1.91–2.04 Å
Mn ×2; neighbours 4 O at 2.02–2.15 Å
Mn ×2; neighbours 4 O at 2.01–2.08 Å
P ×2; neighbours 4 O at 1.54 Å
P ×2; neighbours 4 O at 1.53 Å
O ×2; neighbours 1 P at 1.53 Å, 1 Li at 1.98 Å, 1 Mn at 2.02 Å
O ×2; neighbours 1 P at 1.54 Å, 1 Li at 1.91 Å, 1 Mn at 2.01 Å
O ×2; neighbours 1 P at 1.54 Å, 1 Li at 1.85 Å, 1 Mn at 2.04 Å
O ×2; neighbours 1 P at 1.54 Å, 1 Li at 2.00 Å, 1 Mn at 2.08 Å
O ×2; neighbours 1 P at 1.54 Å, 1 Li at 1.91 Å, 1 Mn at 2.05 Å
O ×2; neighbours 1 P at 1.53 Å, 1 Li at 2.00 Å, 1 Mn at 2.02 Å
O ×2; neighbours 1 P at 1.55 Å, 1 Li at 2.04 Å, 1 Mn at 2.15 Å
O ×2; neighbours 1 P at 1.54 Å, 1 Li at 1.92 Å, 1 Mn at 2.03 Å
Volume 83.4 Å³ per formula unit, formation energy -2.528 eV/atom

### LiMnPO5
Space group Pna2_1 (No. 33), 64 atoms in the conventional cell
Cell: a = 12.328 Å, b = 6.086 Å, c = 10.181 Å
Li ×4; neighbours 4 O at 1.87–2.03 Å
Li ×4; neighbours 4 O at 2.06–2.20 Å
Mn ×4; neighbours 6 O at 1.81–1.98 Å
Mn ×4; neighbours 6 O at 1.87–1.91 Å
P ×4; neighbours 4 O at 1.53 Å
P ×4; neighbours 4 O at 1.50–1.56 Å
O ×4; neighbours 1 P at 1.53 Å, 1 Li at 1.87 Å, 1 Mn at 1.98 Å
O ×4; neighbours 1 P at 1.53 Å, 1 Li at 1.87 Å, 1 Mn at 1.98 Å
O ×4; neighbours 1 P at 1.54 Å, 1 Mn at 1.90 Å
O ×4; neighbours 1 P at 1.54 Å, 1 Mn at 1.89 Å
O ×4; neighbours 1 P at 1.50 Å, 1 Mn at 1.87 Å
O ×4; neighbours 1 P at 1.50 Å, 1 Mn at 1.87 Å
O ×4; neighbours 2 Mn at 1.81–1.87 Å, 1 Li at 2.06 Å
O ×4; neighbours 2 Mn at 1.81–1.87 Å, 1 Li at 2.06 Å
O ×4; neighbours 1 P at 1.56 Å, 1 Mn at 1.91 Å, 2 Li at 2.03–2.19 Å
O ×4; neighbours 1 P at 1.56 Å, 1 Mn at 1.91 Å, 2 Li at 2.03–2.20 Å
Volume 95.5 Å³ per formula unit, formation energy -2.249 eV/atom

### LiMn4P3O12
Space group P1 (No. 1), 40 atoms in the conventional cell
Cell: a = 6.554 Å, b = 8.682 Å, c = 8.865 Å, α = 95.74 °, β = 108.38 °, γ = 106.94 °
Li ×1; neighbours 4 O at 2.02–2.30 Å
Li ×1; neighbours 4 O at 2.03–2.26 Å
Mn ×1; neighbours 6 O at 2.10–2.34 Å
Mn ×1; neighbours 6 O at 2.09–2.30 Å
Mn ×1; neighbours 6 O at 2.13–2.61 Å
Mn ×1; neighbours 6 O at 2.15–2.29 Å
Mn ×1; neighbours 6 O at 2.16–2.53 Å
Mn ×1; neighbours 6 O at 2.15–2.31 Å
Mn ×1; neighbours 6 O at 2.05–2.44 Å
Mn ×1; neighbours 6 O at 2.06–2.45 Å
P ×1; neighbours 4 O at 1.51–1.58 Å
P ×1; neighbours 4 O at 1.51–1.58 Å
P ×1; neighbours 4 O at 1.52–1.56 Å
P ×1; neighbours 4 O at 1.51–1.57 Å
P ×1; neighbours 4 O at 1.52–1.56 Å
P ×1; neighbours 4 O at 1.52–1.56 Å
O ×1; neighbours 1 P at 1.53 Å, 1 Li at 2.10 Å, 1 Mn at 2.14 Å
O ×1; neighbours 1 P at 1.51 Å, 2 Mn at 2.10–2.44 Å
O ×1; neighbours 1 P at 1.54 Å, 2 Li at 2.03–2.30 Å, 1 Mn at 2.19 Å
O ×1; neighbours 1 P at 1.51 Å, 2 Mn at 2.10–2.45 Å
O ×1; neighbours 1 P at 1.55 Å, 2 Mn at 2.15–2.19 Å, 1 Li at 2.26 Å
O ×1; neighbours 1 P at 1.56 Å, 3 Mn at 2.10–2.61 Å
O ×1; neighbours 1 P at 1.58 Å, 3 Mn at 2.17–2.53 Å
O ×1; neighbours 1 P at 1.52 Å, 2 Mn at 2.09–2.21 Å
O ×1; neighbours 1 P at 1.52 Å, 2 Mn at 2.10–2.16 Å
O ×1; neighbours 1 P at 1.55 Å, 2 Mn at 2.12–2.16 Å
O ×1; neighbours 1 P at 1.57 Å, 3 Mn at 2.11–2.36 Å
O ×1; neighbours 1 P at 1.58 Å, 3 Mn at 2.22–2.43 Å
O ×1; neighbours 1 P at 1.56 Å, 2 Mn at 2.17–2.25 Å
O ×1; neighbours 1 P at 1.55 Å, 2 Mn at 2.05–2.13 Å
O ×1; neighbours 1 P at 1.54 Å, 2 Mn at 2.12–2.15 Å
O ×1; neighbours 1 P at 1.51 Å, 2 Mn at 2.11–2.21 Å
O ×1; neighbours 1 P at 1.52 Å, 2 Mn at 2.09–2.17 Å
O ×1; neighbours 1 P at 1.56 Å, 2 Mn at 2.18–2.23 Å
O ×1; neighbours 1 P at 1.54 Å, 2 Mn at 2.06–2.17 Å
O ×1; neighbours 1 P at 1.55 Å, 2 Mn at 2.14 Å, 1 Li at 2.26 Å
O ×1; neighbours 1 P at 1.52 Å, 2 Mn at 2.12–2.34 Å
O ×1; neighbours 1 P at 1.55 Å, 2 Li at 2.02–2.24 Å, 1 Mn at 2.17 Å
O ×1; neighbours 1 P at 1.52 Å, 2 Mn at 2.12–2.30 Å
O ×1; neighbours 1 P at 1.53 Å, 1 Li at 2.05 Å, 1 Mn at 2.11 Å
Volume 223.8 Å³ per formula unit, formation energy -2.497 eV/atom

### Li2MnP3O10
Space group P2_1/c (No. 14), 64 atoms in the conventional cell
Cell: a = 10.361 Å, b = 7.308 Å, c = 10.342 Å, β = 94.09 °
Li ×4; neighbours 4 O at 1.94–2.11 Å
Li ×4; neighbours 5 O at 1.93–2.43 Å
Mn ×4; neighbours 6 O at 1.85–2.32 Å
P ×4; neighbours 4 O at 1.49–1.64 Å
P ×4; neighbours 4 O at 1.48–1.60 Å
P ×4; neighbours 4 O at 1.50–1.64 Å
O ×4; neighbours 1 P at 1.49 Å, 1 Mn at 2.08 Å
O ×4; neighbours 1 P at 1.51 Å, 1 Mn at 1.85 Å
O ×4; neighbours 1 P at 1.51 Å, 1 Mn at 1.86 Å
O ×4; neighbours 2 P at 1.58–1.64 Å
O ×4; neighbours 1 P at 1.50 Å, 1 Li at 2.01 Å, 1 Mn at 2.32 Å
O ×4; neighbours 1 P at 1.51 Å, 1 Li at 1.94 Å, 1 Mn at 2.03 Å
O ×4; neighbours 1 P at 1.53 Å, 1 Mn at 1.91 Å, 1 Li at 1.96 Å
O ×4; neighbours 2 P at 1.60–1.64 Å, 1 Li at 2.43 Å
O ×4; neighbours 1 P at 1.48 Å, 2 Li at 1.93–1.98 Å
O ×4; neighbours 1 P at 1.50 Å, 3 Li at 1.94–2.40 Å
Volume 195.3 Å³ per formula unit, formation energy -2.458 eV/atom

### LiMnP4O12
Space group P2_1/c (No. 14), 72 atoms in the conventional cell
Cell: a = 7.481 Å, b = 12.659 Å, c = 11.365 Å, β = 130.51 °
Li ×4; neighbours 5 O at 1.87–2.48 Å
Mn ×4; neighbours 6 O at 1.92–2.19 Å
P ×4; neighbours 4 O at 1.46–1.63 Å
P ×4; neighbours 4 O at 1.47–1.61 Å
P ×4; neighbours 4 O at 1.46–1.60 Å
P ×4; neighbours 4 O at 1.52–1.57 Å
O ×4; neighbours 2 P at 1.53–1.61 Å
O ×4; neighbours 1 P at 1.46 Å, 1 Li at 1.87 Å
O ×4; neighbours 2 P at 1.58 Å
O ×4; neighbours 1 P at 1.52 Å, 1 Mn at 2.02 Å, 1 Li at 2.03 Å
O ×4; neighbours 1 P at 1.46 Å, 1 Li at 1.96 Å
O ×4; neighbours 1 P at 1.48 Å, 1 Mn at 2.19 Å, 1 Li at 2.21 Å
O ×4; neighbours 1 P at 1.51 Å, 1 Mn at 1.95 Å, 1 Li at 2.48 Å
O ×4; neighbours 1 P at 1.52 Å, 1 Mn at 1.92 Å
O ×4; neighbours 2 P at 1.57–1.63 Å
O ×4; neighbours 2 P at 1.58–1.60 Å
O ×4; neighbours 1 P at 1.47 Å, 1 Mn at 2.14 Å
O ×4; neighbours 1 P at 1.51 Å, 1 Mn at 1.95 Å
Volume 204.6 Å³ per formula unit, formation energy -2.368 eV/atom

### Li3Mn4P6O24
Space group P1 (No. 1), 74 atoms in the conventional cell
Cell: a = 8.145 Å, b = 8.433 Å, c = 11.542 Å, α = 89.99 °, β = 89.39 °, γ = 89.32 °
Li: neighbours 4 to 5 O at 1.84–2.34 Å
Mn: neighbours 6 O at 1.82–2.10 Å
P: neighbours 4 O at 1.49–1.56 Å
O: neighbours 1 P at 1.49–1.56 Å, 1 Mn at 1.82–2.10 Å, 0 to 2 Li at 1.84–2.34 Å
Volume 396.3 Å³ per formula unit, formation energy -2.308 eV/atom